Crystal structures of BaNb8O14 (computed, ±7 meV/atom)

A) Pbca, 286.8 Å³ per formula unit, relative energy 0 meV/atom
   Ba: 12 O at 2.78–3.21 Å
   Nb: 5 to 6 O at 1.87–2.20 Å, 0 to 4 Nb at 2.74–2.86 Å
   O: 2 to 4 Nb at 1.87–2.20 Å, 0 to 2 Ba at 2.78–3.21 Å

B) Pbca, 297.0 Å³ per formula unit, relative energy 112 meV/atom
   Ba: 11 O at 2.70–3.37 Å
   Nb: 4 to 6 O at 1.81–2.46 Å, 0 to 4 Nb at 2.71–2.85 Å
   O: 2 to 4 Nb at 1.81–2.46 Å, 0 to 2 Ba at 2.70–3.37 Å

C) Cmc2_1, 286.8 Å³ per formula unit, relative energy 0 meV/atom
   Ba: 12 O at 2.79–3.21 Å
   Nb: 5 to 6 O at 1.87–2.20 Å, 0 to 4 Nb at 2.74–2.86 Å
   O: 2 to 4 Nb at 1.87–2.20 Å, 0 to 2 Ba at 2.79–3.21 Å